Isostructural Sr3J2N4, J = Ti, V, Cr, Mn, Fe and Co, Pnna (No. 52) (computed, from a machine-learned potential, ±0.05 eV per atom)

{"compound": "Sr3Ti2N4", "a (Å)": "6.030", "b (Å)": "10.296", "c (Å)": "9.716", "volume per formula unit (Å³)": "150.8", "formation energy (eV per formula unit)": "-9.80"}
{"compound": "Sr3V2N4", "a (Å)": "5.890", "b (Å)": "10.029", "c (Å)": "9.628", "volume per formula unit (Å³)": "142.2", "formation energy (eV per formula unit)": "-8.39"}
{"compound": "Sr3Cr2N4", "a (Å)": "5.839", "b (Å)": "9.973", "c (Å)": "9.509", "volume per formula unit (Å³)": "138.4", "formation energy (eV per formula unit)": "-6.61"}
{"compound": "Sr3Mn2N4", "a (Å)": "5.872", "b (Å)": "9.999", "c (Å)": "9.511", "volume per formula unit (Å³)": "139.6", "formation energy (eV per formula unit)": "-6.14"}
{"compound": "Sr3Fe2N4", "a (Å)": "5.951", "b (Å)": "9.860", "c (Å)": "9.544", "volume per formula unit (Å³)": "140.0", "formation energy (eV per formula unit)": "-4.96"}
{"compound": "Sr3Co2N4", "a (Å)": "5.874", "b (Å)": "9.841", "c (Å)": "9.391", "volume per formula unit (Å³)": "135.7", "formation energy (eV per formula unit)": "-3.30"}

* * *

Median bond lengths in relaxed crystals

bond: Sr–N, Sr–N, Sr–N, Sr–N, Sr–N, Sr–N, Sr–N, Sr–N
neighbours: 2, 3, 4, 5, 6, 7, 8, 12
average length, median (Å): 2.49, 2.58, 2.63, 2.67, 2.72, 2.76, 2.78, 3.02
average length, middle 80% (Å): 2.44–2.70, 2.51–2.64, 2.57–2.76, 2.61–2.76, 2.61–2.83, 2.68–2.78, 2.68–2.85, 2.87–3.04
crystals: 6, 17, 69, 109, 89, 10, 9, 5
example: Sr5NiN4, Sr2CaN2, Sr7N6S, Sr2NiN2, Li4Sr3Ge2N6, Sr3Ir3N5, LiSrAl3N4, SrV2N4

* * *

Solid-state reactions, energies at 0 K

Sr3N2 + Gd2Te3 = 3 SrTe + 2 GdN   -768 ± 30 kJ/mol
3 CdSe + 2 ScI3 = 3 CdI2 + Sc2Se3   -128 ± 40 kJ/mol
3 ZnCl2 + La2Se3 = 3 ZnSe + 2 LaCl3   -314 ± 40 kJ/mol
Al2Te3 + Y2Se3 = Al2Se3 + Y2Te3   12 ± 30 kJ/mol
2 RbI + Cs2Te = Rb2Te + 2 CsI   -14 ± 20 kJ/mol
2 AgF + CdTe = Ag2Te + CdF2   -228 ± 17 kJ/mol

* * *

Mixtures of solids and their lowest-energy products at 0 K

Sr3N2 + 2 Er -> 3 Sr + 2 ErN
Formation energies (kJ/mol): Sr3N2 -286; Er 0; Sr 0; ErN -377.
ΔE = 3×(0) + 2×(-377) − 1×(-286) − 2×(0) = -468 ± 60 kJ/mol

ErI3 + Th: no products of lower energy found

2 DyBr3 + 3 Ba -> 2 Dy + 3 BaBr2
Formation energies (kJ/mol): DyBr3 -786.6; Ba 0.0; Dy 0.0; BaBr2 -747.5.
ΔE = 2×(0.0) + 3×(-747.5) − 2×(-786.6) − 3×(0.0) ≈ -669 ± 20 kJ/mol

TiCl4 + SbCl5: no products of lower energy found

ZrI4 + TaI5: no products of lower energy found

UN2 + La -> LaUN2
Formation energies (kJ/mol): UN2 -398; La 0; LaUN2 -588.
ΔE = 1×(-588) − 1×(-398) − 1×(0) = -190 ± 30 kJ/mol

2 BiF3 + 3 Mg -> 2 Bi + 3 MgF2
Formation energies (kJ/mol): BiF3 -914; Mg 0; Bi 0; MgF2 -1127.
ΔE = 2×(0) + 3×(-1127) − 2×(-914) − 3×(0) = -1553 ± 20 kJ/mol

Yb2O3 + Ga: no products of lower energy found

In2Se3 + 3 Cd -> 2 In + 3 CdSe
Formation energies (kJ/mol): In2Se3 -318.0; Cd 0.0; In 0.0; CdSe -145.3.
ΔE = 2×(0.0) + 3×(-145.3) − 1×(-318.0) − 3×(0.0) ≈ -118 ± 30 kJ/mol

3 ReCl4 + 3 Tc -> 2 Re + ReCl3 + 3 TcCl3
Formation energies (kJ/mol): ReCl4 -341.4; Tc 0.0; Re 0.0; ReCl3 -292.3; TcCl3 -310.9.
ΔE = 2×(0.0) + 1×(-292.3) + 3×(-310.9) − 3×(-341.4) − 3×(0.0) ≈ -201 ± 30 kJ/mol

* * *

Sr3N2 + GdN: no products of lower energy found

EuCl2 + Cu: no products of lower energy found

* * *

Sr3N2 + PrN: no products of lower energy found

2 AsF5 + 5 Ca -> 2 As + 5 CaF2
Formation energies (kcal/mol): AsF5 -304.9; Ca 0.0; As 0.0; CaF2 -294.6.
ΔE = 2×(0.0) + 5×(-294.6) − 2×(-304.9) − 5×(0.0) ≈ -863 ± 8 kcal/mol

TbI3 + Sn: no products of lower energy found

DyI3 + SiI4: no products of lower energy found